Mixtures of solids and their lowest-energy products at 0 K (computed, from a machine-learned potential)

Nd2O3 + K: no products of lower energy found
3 VCl5 + 3 Nb ⟶ Nb3Cl8 + 2 VCl2 + VCl3   −319 ± 10 kcal/mol
OsCl4 + EuCl3: no products of lower energy found
XeF2 + CoF3: no products of lower energy found
BCl3 + AlCl3: no products of lower energy found
Lu2S3 + 2 Gd ⟶ Lu + 2 GdS + LuS   −39 ± 6 kcal/mol
3 SbF5 + 5 Al ⟶ 3 Sb + 5 AlF3   −845 ± 10 kcal/mol
OsSe2 + Sc2Se3: no products of lower energy found

* * *

Numbers of O neighbours of Nd, 2039 sites with O alone

neighbours  share
8           30%
12          20%
9           16%
6           12%
10          9%
7           9%
11          3%
other       1%

* * *

Mixtures of solids and their lowest-energy products at 0 K

Nd2O3 + 2 Lu = 2 Nd + Lu2O3   -1.15 ± 0.14 eV
MnCl2 + PCl3: no products of lower energy found
2 Co2S3 + 3 W = 4 Co + 3 WS2   -2.89 ± 0.4 eV
2 TmI3 + 3 CsI = Cs3Tm2I9   -1.42 ± 0.1 eV
Li2O + Tm2O3 = 2 LiTmO2   -0.10 ± 0.13 eV
CrCl3 + Pr = Cr + PrCl3   -5.06 ± 0.1 eV
3 SnS + 2 Tb = 3 Sn + Tb2S3   -8.80 ± 0.3 eV
HoN + LuN: no products of lower energy found
5 Pr2S3 + 4 Ag2S = 8 Ag + Pr10S19   -0.27 ± 1.3 eV
HF + GaF3: no products of lower energy found

* * *

Nd2O3 + CeO2: no products of lower energy found
CdSe + Rh: no products of lower energy found
HfBr4 + Ta: no products of lower energy found
PdBr2 + GeBr4: no products of lower energy found
CoF2 + GeF4: no products of lower energy found
3 SnCl4 + 4 In -> 2 In2Cl3 + 3 SnCl2   −4.72 ± 0.4 eV
Fe2O3 + 2 Tm -> 2 Fe + Tm2O3   −11.09 ± 0.14 eV
MoSe2 + BaSe: no products of lower energy found

* * *

3 Nd2O3 + 5 As2O3 ⟶ 4 As + 6 NdAsO4
Formation energies (kcal/mol): Nd2O3 -431.8; As2O3 -159.0; As 0.0; NdAsO4 -374.7.
ΔE = 4×(0.0) + 6×(-374.7) − 3×(-431.8) − 5×(-159.0) ≈ -158 ± 18 kcal/mol

MgO + Pt: no products of lower energy found

AcCl3 + PdCl2: no products of lower energy found

AuF3 + RhF3: no products of lower energy found

* * *

Reactions of solids, 0 K

Nd2O3 + Lu2S3 -> Nd2S3 + Lu2O3
Formation energies (kcal/mol): Nd2O3 -431.8; Lu2S3 -269.6; Nd2S3 -279.2; Lu2O3 -458.3.
ΔE = 1×(-279.2) + 1×(-458.3) − 1×(-431.8) − 1×(-269.6) ≈ -36 ± 5 kcal/mol

CaTe + ZnO -> CaO + ZnTe
Formation energies (kcal/mol): CaTe -87.4; ZnO -84.2; CaO -151.8; ZnTe -28.0.
ΔE = 1×(-151.8) + 1×(-28.0) − 1×(-87.4) − 1×(-84.2) ≈ -8 ± 3 kcal/mol

* * *

2 Nd2O3 + 3 HfCl4 → 4 NdCl3 + 3 HfO2   -9.27 ± 0.4 eV
2 Ga2O3 + 3 ZrCl4 → 4 GaCl3 + 3 ZrO2   -2.33 ± 0.4 eV
3 CdCl2 + 2 GaI3 → 3 CdI2 + 2 GaCl3   -0.29 ± 0.12 eV
SrBr2 + BaTe → SrTe + BaBr2   -0.23 ± 0.15 eV
2 LaN + Gd2O3 → La2O3 + 2 GdN   -0.86 ± 0.3 eV
6 CdTe + Zr3N4 → 2 Cd3N2 + 3 ZrTe2   13.66 ± 0.6 eV
4 NaCl + ZrI4 → 4 NaI + ZrCl4   0.01 ± 0.09 eV
2 BeSe + ZrS2 → 2 BeS + ZrSe2   -0.46 ± 0.2 eV
2 NdN + Gd2S3 → Nd2S3 + 2 GdN   -0.81 ± 0.3 eV
3 SrF2 + 2 LaBr3 → 3 SrBr2 + 2 LaF3   -1.18 ± 0.12 eV

* * *

Crystal structures of NdPO4 (±7 meV/atom)

1) P6_222, 91.3 Å³ per formula unit, relative energy 44 meV/atom
   Nd: 8 O at 2.39–2.53 Å
   P: 4 O at 1.53 Å
   O: 1 P at 1.53 Å, 2 Nd at 2.39–2.53 Å

2) P2_1/c, 72.0 Å³ per formula unit, relative energy 0 meV/atom
   Nd: 10 O at 2.42–3.17 Å
   P: 4 O at 1.53–1.55 Å
   O: 1 P at 1.53 Å, 2 Nd at 2.42–2.47 Å
   O: 1 P at 1.53 Å, 3 Nd at 2.42–3.17 Å
   O: 1 P at 1.53 Å, 2 Nd at 2.42–2.47 Å
   O: 1 P at 1.55 Å, 3 Nd at 2.51–2.76 Å

3) I4_1/amd, 77.1 Å³ per formula unit, relative energy 25 meV/atom
   Nd: 8 O at 2.40–2.46 Å
   P: 4 O at 1.54 Å
   O: 1 P at 1.54 Å, 2 Nd at 2.40–2.46 Å